Polymorphs of Ca4Mn3CrO12 (computed, ±3 kcal/mol)

1) Pm, 205.8 Å³ per formula unit, relative energy 0.0 kcal/mol; a = 5.239 Å, b = 14.836 Å, c = 10.593 Å, β = 90.0 °
   Ca: 10 to 12 O at 2.30–3.15 Å
   Mn: 6 O at 1.88–1.92 Å
   Cr: 6 O at 1.84–1.96 Å
   O: 0 to 2 Cr at 1.84–1.96 Å, 3 to 4 Ca at 2.30–3.15 Å, 0 to 2 Mn at 1.88–1.92 Å

2) P4/mmm, 207.4 Å³ per formula unit, relative energy 26.1 kcal/mol; a = 7.462 Å, c = 3.724 Å
   Ca: 12 O at 2.61–2.66 Å
   Mn: 6 O at 1.86 Å
   Cr: 6 O at 1.86 Å
   O: 0 to 2 Mn at 1.86 Å, 0 to 2 Cr at 1.86 Å, 4 Ca at 2.61–2.66 Å

---

Crystal structure (±3 kJ/mol per atom)

CaCr4P4O16
Space group P1 (No. 1), 25 atoms in the conventional cell
Cell: a = 5.559 Å, b = 6.314 Å, c = 9.254 Å, α = 75.94 °, β = 79.14 °, γ = 77.20 °
Ca ×1 at 0.5345 0.0935 0.6796; neighbours 7 O at 2.38–2.57 Å
Cr ×1 at 0.7256 0.3451 0.9209; neighbours 6 O at 2.00–2.46 Å
Cr ×1 at 0.1619 0.5749 0.7134; neighbours 5 O at 1.98–2.16 Å
Cr ×1 at 0.7898 0.4307 0.2894; neighbours 6 O at 1.90–2.09 Å
Cr ×1 at 0.2795 0.6637 0.0767; neighbours 6 O at 1.92–2.06 Å
P ×1 at 0.8296 0.7870 0.9796; neighbours 4 O at 1.50–1.56 Å
P ×1 at 0.6613 0.6499 0.5940; neighbours 4 O at 1.51–1.57 Å
P ×1 at 0.3241 0.3600 0.3940; neighbours 4 O at 1.51–1.59 Å
P ×1 at 0.1811 0.2051 0.0335; neighbours 4 O at 1.50–1.56 Å
O ×1 at 0.6329 0.6593 0.9611; neighbours 1 P at 1.55 Å, 2 Cr at 2.04 Å
O ×1 at 0.0939 0.7193 0.8941; neighbours 1 P at 1.55 Å, 2 Cr at 2.03–2.06 Å
O ×1 at 0.7330 0.0274 0.9194; neighbours 1 P at 1.50 Å, 1 Cr at 2.00 Å, 1 Ca at 2.57 Å
O ×1 at 0.1817 0.2504 0.8613; neighbours 1 P at 1.55 Å, 2 Cr at 2.16–2.46 Å, 1 Ca at 2.52 Å
O ×1 at 0.6480 0.4229 0.7087; neighbours 1 P at 1.57 Å, 1 Cr at 2.01 Å, 1 Ca at 2.39 Å
O ×1 at 0.8377 0.7719 0.6378; neighbours 1 P at 1.53 Å, 1 Cr at 2.08 Å, 1 Ca at 2.39 Å
O ×1 at 0.4041 0.7991 0.6138; neighbours 1 P at 1.53 Å, 1 Cr at 2.10 Å, 1 Ca at 2.38 Å
O ×1 at 0.2442 0.4055 0.5512; neighbours 1 P at 1.52 Å, 1 Cr at 1.98 Å, 1 Ca at 2.46 Å
O ×1 at 0.7420 0.6016 0.4386; neighbours 1 P at 1.51 Å, 1 Cr at 1.90 Å
O ×1 at 0.5838 0.2042 0.4029; neighbours 1 P at 1.56 Å, 1 Cr at 2.00 Å, 1 Ca at 2.46 Å
O ×1 at 0.1196 0.2828 0.3451; neighbours 1 P at 1.51 Å, 1 Cr at 1.97 Å
O ×1 at 0.4141 0.5580 0.2686; neighbours 1 P at 1.59 Å, 2 Cr at 1.97–2.09 Å
O ×1 at 0.8994 0.7076 0.1427; neighbours 1 P at 1.56 Å, 2 Cr at 2.06 Å
O ×1 at 0.2698 0.9620 0.0938; neighbours 1 P at 1.50 Å, 1 Cr at 1.92 Å
O ×1 at 0.9072 0.2828 0.1050; neighbours 1 P at 1.56 Å, 2 Cr at 2.06–2.07 Å
O ×1 at 0.3486 0.3499 0.0622; neighbours 1 P at 1.54 Å, 2 Cr at 1.97–2.25 Å
Volume 304.1 Å³ per formula unit, formation energy -6030 kJ/mol

---

Polymorphs of CaCr2O5 (±5 kJ/mol)

A) Pmmn, 95.5 Å³ per formula unit, relative energy 0.0 kJ/mol
   Ca: 8 O at 2.38–2.59 Å
   Cr: 5 O at 1.67–1.95 Å
   O: 2 Cr at 1.84 Å, 2 Ca at 2.38 Å
   O: 3 Cr at 1.88–1.95 Å, 1 Ca at 2.59 Å
   O: 1 Cr at 1.67 Å, 2 Ca at 2.51 Å

B) Cmcm, 112.5 Å³ per formula unit, relative energy 70.1 kJ/mol
   Ca: 6 O at 2.25–2.49 Å
   Cr: 5 O at 1.64–2.00 Å
   O: 2 Cr at 1.90 Å, 2 Ca at 2.27 Å
   O: 3 Cr at 1.86–2.00 Å, 1 Ca at 2.49 Å
   O: 1 Cr at 1.64 Å, 1 Ca at 2.25 Å

---

Polymorphs of CaCrO2 (±0.6 kcal/mol)

a) P2_1/m, 51.6 Å³ per formula unit, energy above the lowest 3.6 kcal/mol; a = 8.106 Å, b = 3.057 Å, c = 8.384 Å, β = 96.4 °
   Ca (0.423, 0.750, 0.322): 6 O at 2.28–2.42 Å
   Ca (0.685, 0.750, 0.039): 6 O at 2.27–2.39 Å
   Cr (0.216, 0.750, 0.612): 5 O at 2.03–2.54 Å
   Cr (0.049, 0.250, 0.199): 4 O at 2.03–2.08 Å
   O (0.679, 0.750, 0.501): 2 Cr at 2.03 Å, 3 Ca at 2.34–2.42 Å
   O (0.105, 0.250, 0.737): 4 Cr at 2.08–2.11 Å, 1 Ca at 2.39 Å
   O (0.459, 0.750, 0.831): 5 Ca at 2.27–2.38 Å, 1 Cr at 2.54 Å
   O (0.186, 0.750, 0.124): 2 Cr at 2.03 Å, 3 Ca at 2.37–2.39 Å
b) P2_1/m, 53.6 Å³ per formula unit, energy above the lowest 6.7 kcal/mol; a = 7.818 Å, b = 3.053 Å, c = 8.992 Å, β = 91.4 °
   Ca (0.192, 0.250, 0.461): 6 O at 2.31–2.39 Å
   Ca (0.190, 0.750, 0.103): 6 O at 2.28–2.70 Å
   Cr (0.482, 0.250, 0.695): 4 O at 2.04 Å
   Cr (0.113, 0.750, 0.771): 5 O at 2.03–2.27 Å
   O (0.666, 0.250, 0.387): 3 Cr at 2.04–2.27 Å, 2 Ca at 2.31 Å
   O (0.844, 0.750, 0.084): 2 Cr at 2.03 Å, 3 Ca at 2.28–2.70 Å
   O (0.644, 0.750, 0.758): 2 Cr at 2.05 Å, 3 Ca at 2.34–2.38 Å
   O (0.988, 0.250, 0.656): 2 Cr at 2.08 Å, 4 Ca at 2.31–2.60 Å
c) I4_1/amd, 49.8 Å³ per formula unit, energy above the lowest 0.0 kcal/mol; a = 6.140 Å, c = 10.570 Å; origin choice 2
   Ca (0.000, 0.500, 0.000): 6 O at 2.31–2.39 Å
   Cr (0.250, 0.250, 0.250): 4 O at 2.07 Å
   O (0.721, 0.750, 0.024): 2 Cr at 2.07 Å, 3 Ca at 2.31–2.39 Å
d) C2/m, 57.0 Å³ per formula unit, energy above the lowest 17.9 kcal/mol; a = 18.003 Å, b = 3.049 Å, c = 8.713 Å, β = 107.4 °
   Ca (0.854, 0.500, 0.835): 5 O at 2.31–2.33 Å
   Ca (0.528, 0.500, 0.726): 4 O at 2.34–2.37 Å
   Cr (0.624, 0.000, 0.496): 4 O at 1.97–2.09 Å
   Cr (0.690, 0.500, 0.875): 6 O at 1.93–2.05 Å
   O (0.857, 0.000, 0.355): 3 Cr at 1.93–1.97 Å, 1 Ca at 2.37 Å
   O (0.884, 0.500, 0.112): 2 Cr at 2.05 Å, 3 Ca at 2.31–2.34 Å
   O (0.607, 0.500, 0.325): 2 Cr at 2.09 Å, 3 Ca at 2.31–2.34 Å
   O (0.766, 0.000, 0.882): 3 Cr at 2.03–2.04 Å, 2 Ca at 2.33 Å